Polymorphs of CuInO2 (computed, ±7 meV/atom)

A) P6_3/mmc, 53.9 Å³ per formula unit, relative energy 0 meV/atom
   In: 6 O at 2.17 Å
   Cu: 2 O at 1.84 Å
   O: 1 Cu at 1.84 Å, 3 In at 2.17 Å

B) R-3m, 53.9 Å³ per formula unit, relative energy 0 meV/atom
   In: 6 O at 2.17 Å
   Cu: 2 O at 1.84 Å
   O: 1 Cu at 1.84 Å, 3 In at 2.17 Å

Polymorphs of CuInTe2 (±3 kJ/mol)

A) P-4m2, 118.2 Å³ per formula unit, energy above the lowest 0.6 kJ/mol
   In: 4 Te at 2.78 Å
   Cu: 4 Te at 2.58 Å
   Te: 2 Cu at 2.58 Å, 2 In at 2.78 Å

B) P4/mmm, 98.6 Å³ per formula unit, energy above the lowest 90.2 kJ/mol
   In: 6 Te at 2.90 Å
   Cu: 6 Te at 2.90 Å
   Te: 2 Cu at 2.90 Å, 4 In at 2.91 Å
   Te: 2 In at 2.90 Å, 4 Cu at 2.91 Å

C) R3m, 118.0 Å³ per formula unit, energy above the lowest 19.4 kJ/mol
   In: 4 Te at 2.69–2.84 Å
   Cu: 4 Te at 2.56–2.71 Å
   Te: 1 Cu at 2.71 Å, 3 In at 2.84 Å
   Te: 3 Cu at 2.56 Å, 1 In at 2.69 Å

D) I-42d, 118.2 Å³ per formula unit, energy above the lowest 0.0 kJ/mol
   In: 4 Te at 2.78 Å
   Cu: 4 Te at 2.58 Å
   Te: 2 Cu at 2.58 Å, 2 In at 2.78 Å

Polymorphs of CuLaO3 (±0.8 kcal/mol)

a) Pm-3m, 56.1 Å³ per formula unit, relative energy 1.3 kcal/mol
   La: 12 O at 2.71 Å
   Cu: 6 O at 1.91 Å
   O: 2 Cu at 1.91 Å, 4 La at 2.71 Å

b) R-3c, 56.7 Å³ per formula unit, relative energy 0.0 kcal/mol
   La: 12 O at 2.48–2.99 Å
   Cu: 6 O at 1.94 Å
   O: 2 Cu at 1.94 Å, 4 La at 2.48–2.99 Å

Polymorphs of CuLuS2 (±0.6 kcal/mol)

a) Pnma, 78.8 Å³ per formula unit, energy above the lowest 0.0 kcal/mol
   Lu: 6 S at 2.60–2.73 Å
   Cu: 4 S at 2.30–2.45 Å
   S: 1 Cu at 2.30 Å, 3 Lu at 2.60–2.64 Å
   S: 3 Cu at 2.34–2.45 Å, 3 Lu at 2.72 Å

b) P3m1, 77.9 Å³ per formula unit, energy above the lowest 0.1 kcal/mol
   Lu: 6 S at 2.62–2.73 Å
   Cu: 4 S at 2.29–2.37 Å
   S: 1 Cu at 2.29 Å, 3 Lu at 2.62 Å
   S: 3 Cu at 2.37 Å, 3 Lu at 2.73 Å

Polymorphs of CuMn2H12N4O8 (±4 kcal/mol)

1) P2_1/m, 251.6 Å³ per formula unit, energy above the lowest 0.0 kcal/mol; a = 5.235 Å, b = 9.008 Å, c = 10.690 Å, β = 93.4 °
   Mn: 4 O at 1.60–1.63 Å
   Cu: 4 N at 2.02 Å, 2 O at 2.42–2.45 Å
   H: 1 N at 1.02 Å
   N: 3 H at 1.02 Å, 1 Cu at 2.02 Å
   O: 1 Mn at 1.60–1.63 Å, 0 to 1 Cu at 2.42–2.45 Å

2) P-1, 244.3 Å³ per formula unit, energy above the lowest 44.7 kcal/mol; a = 6.361 Å, b = 8.450 Å, c = 9.705 Å, α = 87.5 °, β = 71.9 °, γ = 80.2 °
   Mn: 0 to 2 N at 1.86–1.90 Å, 2 to 5 O at 1.77–2.09 Å
   Cu: 2 O at 1.81–1.83 Å
   H: 0 to 1 N at 1.02–1.06 Å, 0 to 1 O at 0.99–1.03 Å
   N: 1 to 2 H at 1.02–1.06 Å, 1 O at 1.31–1.44 Å, 0 to 1 Mn at 1.86–1.90 Å
   O: 0 to 2 H at 0.99–1.03 Å, 0 to 1 N at 1.31–1.44 Å, 0 to 2 Mn at 1.77–2.09 Å, 0 to 1 Cu at 1.81–1.83 Å

Polymorphs of CuMn2N2 (±7 meV/atom)

A) I4/mmm, 51.5 Å³ per formula unit, energy above the lowest 0 meV/atom; a = 2.886 Å, c = 12.356 Å
   Mn (0.000, 0.000, 0.160): 5 N at 2.04–2.27 Å
   Cu (0.500, 0.500, 0.000): 2 N at 1.93 Å
   N (0.500, 0.500, 0.156): 1 Cu at 1.93 Å, 5 Mn at 2.04–2.27 Å
B) R-3m, 61.6 Å³ per formula unit, energy above the lowest 115 meV/atom; a = 3.447 Å, c = 17.953 Å
   Mn (0.000, 0.000, 0.720): 4 N at 2.00–2.08 Å, 3 Mn at 2.76 Å
   Cu (0.667, 0.333, 0.833): 2 N at 1.87 Å
   N (0.667, 0.333, 0.937): 1 Cu at 1.87 Å, 4 Mn at 2.00–2.08 Å